Polymorphs of Li3VOF5 (calculated, machine-learned potential, ±6 kJ/mol)

1) P1, 107.1 Å³ per formula unit, energy above the lowest 7.0 kJ/mol; a = 4.936 Å, b = 5.059 Å, c = 5.235 Å, α = 105.1 °, β = 106.4 °, γ = 110.9 °
   Li: 4 to 5 F at 1.86–2.12 Å, 1 O at 2.00–2.41 Å
   V: 1 O at 1.62 Å, 5 F at 1.91–2.07 Å
   O: 1 V at 1.62 Å, 3 Li at 2.00–2.41 Å
   F: 2 to 3 Li at 1.86–2.12 Å, 1 V at 1.91–2.07 Å

2) P1, 99.2 Å³ per formula unit, energy above the lowest 0.0 kJ/mol; a = 4.923 Å, b = 8.451 Å, c = 9.536 Å, α = 90.6 °, β = 90.7 °, γ = 90.4 °
   Li: 4 to 5 F at 1.83–2.36 Å, 0 to 1 O at 1.98–2.47 Å
   V: 0 to 2 O at 1.62–1.65 Å, 4 to 6 F at 1.89–2.10 Å
   O: 1 V at 1.62–1.65 Å, 2 to 3 Li at 1.98–2.47 Å
   F: 1 V at 1.89–2.10 Å, 2 to 4 Li at 1.83–2.36 Å

3) Pc, 95.6 Å³ per formula unit, energy above the lowest 3.3 kJ/mol; a = 4.935 Å, b = 5.207 Å, c = 8.921 Å, β = 123.5 °
   Li: 5 F at 1.89–2.27 Å, 1 O at 2.16–2.43 Å
   V: 1 O at 1.62 Å, 5 F at 1.92–2.04 Å
   O: 1 V at 1.62 Å, 3 Li at 2.16–2.43 Å
   F: 3 Li at 1.89–2.27 Å, 1 V at 1.92–2.04 Å